## Relaxed crystal structures (calculated, ±0.03 eV/atom)

FeOF
Space group I4_1/a (No. 88), 48 atoms in the conventional cell, origin choice 2
Cell: a = 9.275 Å, c = 6.048 Å
Fe ×16 at 0.7374 0.2398 0.9832; neighbours 3 O at 1.86–1.92 Å, 3 F at 2.06–2.15 Å
O ×16 at 0.5961 0.0985 0.0042; neighbours 3 Fe at 1.86–1.92 Å
F ×16 at 0.5986 0.0967 0.4960; neighbours 3 Fe at 2.06–2.15 Å
Volume 32.5 Å³ per formula unit, formation energy −2.089 eV/atom

Fe5O8F2
Space group P-1 (No. 2), 30 atoms in the conventional cell
Cell: a = 4.565 Å, b = 7.327 Å, c = 9.626 Å, α = 70.22 °, β = 86.26 °, γ = 88.69 °
Fe ×1 at 0.5000 0.5000 0.5000; neighbours 6 O at 1.83–2.09 Å
Fe ×2 at 0.5276 0.7045 0.9127; neighbours 5 O at 1.86–1.96 Å, 1 F at 2.15 Å
Fe ×2 at 0.5251 0.9093 0.3106; neighbours 5 O at 1.90–1.98 Å, 1 F at 2.11 Å
Fe ×2 at 0.0144 0.2004 0.4061; neighbours 5 O at 1.79–1.92 Å, 1 F at 2.09 Å
Fe ×2 at 0.9979 0.5962 0.2048; neighbours 4 O at 1.92–1.96 Å, 2 F at 1.95–1.99 Å
Fe ×1 at 0.0000 0.0000 0.0000; neighbours 4 O at 1.84–1.88 Å, 2 F at 2.06 Å
O ×2 at 0.1891 0.0275 0.5778; neighbours 3 Fe at 1.89–1.92 Å
O ×2 at 0.1812 0.2327 0.9694; neighbours 3 Fe at 1.84–1.96 Å
O ×2 at 0.1872 0.4281 0.3779; neighbours 3 Fe at 1.79–2.09 Å
O ×2 at 0.3040 0.7314 0.4850; neighbours 3 Fe at 1.86–1.97 Å
O ×2 at 0.2968 0.1486 0.2693; neighbours 3 Fe at 1.86–1.95 Å
O ×2 at 0.3095 0.3455 0.6715; neighbours 3 Fe at 1.83–1.95 Å
O ×2 at 0.3067 0.9321 0.8870; neighbours 3 Fe at 1.88–1.98 Å
O ×2 at 0.3117 0.5378 0.0775; neighbours 3 Fe at 1.88–1.96 Å
F ×2 at 0.2027 0.8405 0.1882; neighbours 3 Fe at 1.99–2.11 Å
F ×2 at 0.2013 0.6423 0.7835; neighbours 3 Fe at 1.95–2.15 Å
Volume 151.2 Å³ per formula unit, formation energy −1.566 eV/atom

FeOF
Space group Cm (No. 8), 18 atoms in the conventional cell
Cell: a = 14.287 Å, b = 3.009 Å, c = 4.751 Å, β = 92.76 °
Fe ×2 at 0.9999 0.0000 0.0136; neighbours 4 O at 1.96 Å, 2 F at 2.01–2.12 Å
Fe ×2 at 0.6593 0.0000 0.5962; neighbours 3 O at 1.83–1.89 Å, 3 F at 2.12–2.32 Å
Fe ×2 at 0.8411 0.5000 0.4369; neighbours 2 O at 1.84–1.94 Å, 4 F at 1.99–2.02 Å
O ×2 at 0.5633 0.0000 0.8389; neighbours 3 Fe at 1.83–1.96 Å
O ×2 at 0.7361 0.5000 0.6820; neighbours 3 Fe at 1.89–1.94 Å
O ×2 at 0.9326 0.5000 0.1773; neighbours 3 Fe at 1.84–1.97 Å
F ×2 at 0.9016 0.0000 0.6638; neighbours 3 Fe at 2.02–2.12 Å
F ×2 at 0.5958 0.5000 0.3381; neighbours 3 Fe at 2.01–2.12 Å
F ×2 at 0.7700 0.0000 0.2533; neighbours 3 Fe at 1.99–2.32 Å
Volume 34.0 Å³ per formula unit, formation energy −2.020 eV/atom

Fe6O5F7
Space group P1 (No. 1), 18 atoms in the conventional cell
Cell: a = 4.637 Å, b = 5.540 Å, c = 7.676 Å, α = 85.42 °, β = 88.12 °, γ = 87.17 °
Fe ×1 at 0.5250 0.8221 0.6449; neighbours 3 O at 1.86–2.01 Å, 3 F at 2.06–2.11 Å
Fe ×1 at 0.5243 0.5172 0.0097; neighbours 3 O at 1.85–2.00 Å, 3 F at 2.00–2.19 Å
Fe ×1 at 0.4697 0.1740 0.3542; neighbours 3 O at 1.88–1.99 Å, 3 F at 2.02–2.14 Å
Fe ×1 at 0.0012 0.3362 0.6751; neighbours 2 O at 1.90 Å, 4 F at 1.99–2.06 Å
Fe ×1 at 0.9851 0.6644 0.3118; neighbours 3 O at 1.87–1.94 Å, 3 F at 2.04–2.18 Å
Fe ×1 at 0.9918 0.9883 0.0021; neighbours 5 F at 1.95–2.10 Å, 1 O at 1.95 Å
O ×1 at 0.8031 0.6967 0.0975; neighbours 3 Fe at 1.85–1.95 Å
O ×1 at 0.6956 0.5335 0.7674; neighbours 3 Fe at 1.90–2.00 Å
O ×1 at 0.7062 0.8744 0.4267; neighbours 3 Fe at 1.86–1.99 Å
O ×1 at 0.2920 0.1278 0.5769; neighbours 3 Fe at 1.88–2.01 Å
O ×1 at 0.3057 0.4617 0.2332; neighbours 3 Fe at 1.92–1.97 Å
F ×1 at 0.8034 0.3688 0.4378; neighbours 3 Fe at 2.04–2.08 Å
F ×1 at 0.7931 0.0381 0.7665; neighbours 3 Fe at 2.02–2.06 Å
F ×1 at 0.6970 0.1986 0.1068; neighbours 3 Fe at 1.95–2.14 Å
F ×1 at 0.3057 0.8039 0.8899; neighbours 3 Fe at 1.95–2.11 Å
F ×1 at 0.2105 0.9632 0.2323; neighbours 3 Fe at 2.02–2.06 Å
F ×1 at 0.1937 0.6283 0.5636; neighbours 3 Fe at 2.00–2.18 Å
F ×1 at 0.1971 0.3030 0.9035; neighbours 3 Fe at 1.99–2.19 Å
Volume 196.2 Å³ per formula unit, formation energy −2.111 eV/atom